## Mixtures of solids and their lowest-energy products at 0 K (computed)

36 GeS + 18 Er2S3 -> 17 Ge + 3 GeS2 + 4 Er9Ge4S21
Formation energies (eV): GeS -0.61; Er2S3 -11.98; Ge 0.00; GeS2 -1.32; Er9Ge4S21 -59.13.
ΔE = 17×(0.00) + 3×(-1.32) + 4×(-59.13) − 36×(-0.61) − 18×(-11.98) = -2.88 ± 1.4 eV

6 AgF + Rh -> 3 Ag2F + RhF3
Formation energies (eV): AgF -2.115; Rh 0.000; Ag2F -2.217; RhF3 -6.570.
ΔE = 3×(-2.217) + 1×(-6.570) − 6×(-2.115) − 1×(0.000) ≈ -0.53 ± 0.3 eV

NiO + Pb: no products of lower energy found

PbCl4 + Pt -> PbCl2 + PtCl2
Formation energies (eV): PbCl4 -3.59; Pt 0.00; PbCl2 -3.72; PtCl2 -1.37.
ΔE = 1×(-3.72) + 1×(-1.37) − 1×(-3.59) − 1×(0.00) = -1.50 ± 0.12 eV

PdBr2 + SiBr4: no products of lower energy found

4 BeSe + 15 Pd -> 4 BePd2 + Pd7Se4
Formation energies (eV): BeSe -2.106; Pd 0.000; BePd2 -1.591; Pd7Se4 -3.368.
ΔE = 4×(-1.591) + 1×(-3.368) − 4×(-2.106) − 15×(0.000) ≈ -1.31 ± 0.9 eV


## Crystal structures of GeS2 (±0.5 kcal/mol)

a) Pc, 75.0 Å³ per formula unit, relative energy 0.3 kcal/mol
   Ge: 4 S at 2.21–2.23 Å
   S: 2 Ge at 2.21–2.23 Å
b) I-42d, 68.5 Å³ per formula unit, relative energy 0.2 kcal/mol
   Ge: 4 S at 2.22 Å
   S: 2 Ge at 2.22 Å
c) P2_1/c, 76.5 Å³ per formula unit, relative energy 0.4 kcal/mol
   Ge: 4 S at 2.21–2.23 Å
   S: 2 Ge at 2.21–2.23 Å
d) I4_1/acd, 70.5 Å³ per formula unit, relative energy 0.0 kcal/mol
   Ge: 4 S at 2.21 Å
   S: 2 Ge at 2.21 Å
e) Fdd2, 75.0 Å³ per formula unit, relative energy 0.3 kcal/mol
   Ge: 4 S at 2.21–2.23 Å
   S: 2 Ge at 2.21–2.23 Å
f) P4_2/nmc, 65.5 Å³ per formula unit, relative energy 1.4 kcal/mol
   Ge: 4 S at 2.23 Å
   S: 2 Ge at 2.23 Å


## Mixtures of solids and their lowest-energy products at 0 K

3 GeS2 + 4 Sm → 3 Ge + 2 Sm2S3
Formation energies (kcal/mol): GeS2 -30.5; Sm 0.0; Ge 0.0; Sm2S3 -275.4.
ΔE = 3×(0.0) + 2×(-275.4) − 3×(-30.5) − 4×(0.0) ≈ -459 ± 10 kcal/mol

2 AlI3 + 3 Ca → 2 Al + 3 CaI2
Formation energies (kcal/mol): AlI3 -72; Ca 0; Al 0; CaI2 -128.
ΔE = 2×(0) + 3×(-128) − 2×(-72) − 3×(0) = -240 ± 5 kcal/mol

SrCl2 + GeCl4: no products of lower energy found

TcF4 + 2 ReF7 → 2 ReF6 + TcF6
Formation energies (kcal/mol): TcF4 -235; ReF7 -355; ReF6 -332; TcF6 -293.
ΔE = 2×(-332) + 1×(-293) − 1×(-235) − 2×(-355) = -12 ± 4 kcal/mol

NH3 + TmN: no products of lower energy found

GaI3 + Pr → Ga + PrI3
Formation energies (kcal/mol): GaI3 -53.73; Pr 0.00; Ga 0.00; PrI3 -142.24.
ΔE = 1×(0.00) + 1×(-142.24) − 1×(-53.73) − 1×(0.00) ≈ -89 ± 2 kcal/mol


2 GeS + Re → 2 Ge + ReS2
Formation energies (kJ/mol): GeS −59; Re 0; Ge 0; ReS2 −178.
ΔE = 2×(0) + 1×(−178) − 2×(−59) − 1×(0) = −60 ± 16 kJ/mol

HoI3 + BI3: no products of lower energy found

PdSe + 2 Li → Pd + Li2Se
Formation energies (kJ/mol): PdSe −75; Li 0; Pd 0; Li2Se −421.
ΔE = 1×(0) + 1×(−421) − 1×(−75) − 2×(0) = −346 ± 15 kJ/mol

Nd2O3 + Cr: no products of lower energy found